Relaxed crystal structure (calculated, machine-learned potential, ±0.7 kcal/mol per atom)

CaMn4O8
Space group P-1 (No. 2), 13 atoms in the conventional cell
Cell: a = 2.986 Å, b = 6.386 Å, c = 7.205 Å, α = 81.96 °, β = 81.42 °, γ = 78.47 °
Ca ×1; neighbours 10 O at 2.50–3.01 Å
Mn ×2; neighbours 6 O at 1.82–1.96 Å
Mn ×2; neighbours 6 O at 1.88–2.32 Å, 1 Mn at 2.80 Å
O ×2; neighbours 3 Mn at 1.88 Å
O ×2; neighbours 3 Mn at 1.82–2.10 Å, 1 Ca at 2.56 Å
O ×2; neighbours 3 Mn at 1.92–1.96 Å, 2 Ca at 2.79–3.01 Å
O ×2; neighbours 3 Mn at 1.93–2.32 Å, 2 Ca at 2.50–2.55 Å
Volume 132.3 Å³ per formula unit, formation energy -635 kcal/mol